Relaxed crystal structure (computed, ±5 kJ/mol per atom)

### LiMn3Al2H6O12
Space group C2/m (No. 12), 48 atoms in the conventional cell
Cell: a = 5.075 Å, b = 8.639 Å, c = 9.599 Å, β = 100.39 °
Li ×2 at 0.0000 0.5000 0.0000
Mn ×2 at 0.5000 0.5000 0.5000
Mn ×4 at 0.0000 0.6647 0.5000
Al ×4 at 0.0000 0.1671 0.0000
H ×4 at 0.7293 0.5000 0.2049
H ×8 at 0.2432 0.6751 0.2059
O ×4 at 0.6735 0.5000 0.1028
O ×4 at 0.8262 0.5000 0.3921
O ×8 at 0.2165 0.6805 0.1035
O ×8 at 0.2954 0.6688 0.3994
Volume 207.0 Å³ per formula unit, formation energy -4676 kJ/mol